Relaxed crystal structure (computed, from a machine-learned potential, ±0.05 eV per atom)

Ni3H16P2O16
Space group C2/m (No. 12), 74 atoms in the conventional cell
Cell: a = 9.901 Å, b = 13.015 Å, c = 4.603 Å, β = 104.80 °
Ni ×2 at 0.5000 0.5000 0.0000; neighbours 6 O at 2.02–2.09 Å
Ni ×4 at 0.5000 0.8888 0.0000; neighbours 6 O at 2.04–2.08 Å
P ×4 at 0.6854 0.0000 0.6172; neighbours 4 O at 1.54–1.56 Å
H ×8 at 0.1237 0.9177 0.6396; neighbours 1 O at 0.99 Å
H ×8 at 0.1873 0.8717 0.9584; neighbours 1 O at 0.99 Å
H ×8 at 0.3723 0.8037 0.5166; neighbours 1 O at 0.98 Å
H ×8 at 0.4621 0.7183 0.7232; neighbours 1 O at 0.97 Å
O ×4 at 0.8432 0.0000 0.6209; neighbours 1 P at 1.56 Å, 1 Ni at 2.02 Å
O ×4 at 0.6028 0.0000 0.2859; neighbours 1 P at 1.54 Å, 2 Ni at 2.04 Å
O ×8 at 0.6565 0.0990 0.7734; neighbours 1 P at 1.54 Å, 1 Ni at 2.08 Å
O ×8 at 0.5974 0.3846 0.8103; neighbours 2 H at 0.99 Å, 1 Ni at 2.09 Å
O ×8 at 0.3980 0.7752 0.7206; neighbours 2 H at 0.97 Å, 1 Ni at 2.05 Å
Volume 286.7 Å³ per formula unit, formation energy −54.18 eV per formula unit